# Isostructural Na3GCAsO7, G = V, Mn, Fe, Co and Ni, P2_1/m (No. 11) (calculated, from a machine-learned potential, ±3 kJ/mol per atom)

compound    a (Å)  b (Å)  c (Å)  β (°)  volume per formula unit (Å³)  G–O distance (Å)  formation energy (kJ/mol)
Na3VCAsO7   5.177  6.847  8.988  91.2   159.3                         2.10              -2467
Na3MnCAsO7  5.128  6.881  9.080  90.3   160.2                         2.10              -2486
Na3FeCAsO7  5.151  6.712  9.078  90.7   156.9                         2.06              -2345
Na3CoCAsO7  5.141  6.738  8.995  90.7   155.8                         2.06              -2306
Na3NiCAsO7  5.131  6.705  8.937  90.9   153.7                         2.02              -2297

# Isostructural Na2ECAsO7, E = V, Cr, Mn and Fe, P2_1/m (No. 11) (±0.03 eV/atom)

Na2VCAsO7: a 5.227 Å; b 6.619 Å; c 8.973 Å; β 91.1 °; E–O distance 1.97 Å; energy of formation -1.984 eV/atom. Na2CrCAsO7: a 5.216 Å; b 6.603 Å; c 8.912 Å; β 91.5 °; E–O distance 1.97 Å; energy of formation -1.939 eV/atom. Na2MnCAsO7: a 5.302 Å; b 6.552 Å; c 9.049 Å; β 90.7 °; E–O distance 1.93 Å; energy of formation -1.866 eV/atom. Na2FeCAsO7: a 5.245 Å; b 6.678 Å; c 8.938 Å; β 91.2 °; E–O distance 1.97 Å; energy of formation -1.803 eV/atom.

# Relaxed crystal structures (±1.2 kcal/mol per atom)

C3As4
Space group P-43m (No. 215), 7 atoms in the conventional cell
Cell: a = 4.544 Å
As ×4 at 0.2283 0.7717 0.7717; neighbours 3 C at 2.03 Å
C ×3 at 0.5000 0.5000 0.0000; neighbours 4 As at 2.03 Å
Volume 93.8 Å³ per formula unit, formation energy 129 kcal/mol

Ca5CAs3O12
Space group P-3 (No. 147), 42 atoms in the conventional cell
Cell: a = 9.683 Å, c = 6.974 Å
Ca ×2 at 0.3333 0.6667 0.5156; neighbours 6 O at 2.33–2.35 Å
Ca ×2 at 0.6667 0.3333 0.9973; neighbours 9 O at 2.42–2.77 Å
Ca ×6 at 0.2425 0.2566 0.7431; neighbours 7 O at 2.35–3.12 Å, 1 C at 2.68 Å
As ×6 at 0.3991 0.0264 0.7499; neighbours 4 O at 1.67 Å
C ×2 at 0.0000 0.0000 0.9100; neighbours 1 C at 1.26 Å, 3 Ca at 2.68 Å
O ×6 at 0.1728 0.4873 0.7501; neighbours 1 As at 1.68 Å, 3 Ca at 2.33–2.64 Å
O ×6 at 0.5957 0.1198 0.6979; neighbours 1 As at 1.69 Å, 3 Ca at 2.35–2.77 Å
O ×6 at 0.2999 0.0737 0.5896; neighbours 1 As at 1.68 Å, 3 Ca at 2.36–3.12 Å
O ×6 at 0.6107 0.8982 0.0380; neighbours 1 As at 1.67 Å, 3 Ca at 2.35–2.95 Å
Volume 283.1 Å³ per formula unit, formation energy -1200 kcal/mol

CdH27Si3C9AsI2
Space group P2_12_12_1 (No. 19), 344 atoms in the conventional cell
Cell: a = 14.974 Å, b = 15.688 Å, c = 17.885 Å
Cd: neighbours 1 As at 2.60 Å, 3 I at 2.71–2.88 Å
Si: neighbours 3 C at 1.86 Å, 1 As at 2.36 Å
As: neighbours 3 Si at 2.36 Å, 1 Cd at 2.60 Å
H: neighbours 1 C at 1.09 Å
C: neighbours 3 H at 1.09 Å, 1 Si at 1.86 Å
I: neighbours 1 to 2 Cd at 2.71–2.88 Å
Volume 525.2 Å³ per formula unit, formation energy -260 kcal/mol

# C2H5AsF6O2 polymorphs (±7 meV/atom)

1) P2_1/c, 165.8 Å³ per formula unit, energy above the lowest 61 meV/atom
   As: 6 F at 1.71–1.74 Å
   H: 0 to 1 O at 0.97 Å, 0 to 1 C at 1.08 Å
   C: 2 H at 1.08 Å, 1 to 2 O at 1.24–1.56 Å
   O: 1 to 2 C at 1.24–1.56 Å, 0 to 1 H at 0.97 Å
   F: 1 As at 1.71–1.74 Å
2) P2_1/c, 170.3 Å³ per formula unit, energy above the lowest 0 meV/atom
   As: 6 F at 1.71–1.76 Å
   H: 0 to 1 C at 1.08 Å, 0 to 1 O at 0.99 Å
   C: 1 to 3 H at 1.08 Å, 1 to 2 O at 1.26–1.47 Å
   O: 0 to 1 H at 0.99 Å, 1 to 2 C at 1.26–1.47 Å
   F: 1 As at 1.71–1.76 Å

# Relaxed crystal structures (±1.2 kcal/mol per atom)

C12H36As2O3Si6
Space group Fdd2 (No. 43), 944 atoms in the conventional cell
Cell: a = 16.688 Å, b = 64.263 Å, c = 9.381 Å
Si ×16 at 0.4740 0.2052 0.9440
Si ×16 at 0.4556 0.1576 0.8816
Si ×16 at 0.0820 0.2111 0.1163
Si ×16 at 0.0649 0.1633 0.0576
Si ×16 at 0.3690 0.2169 0.6222
Si ×16 at 0.3512 0.1692 0.5569
As ×16 at 0.4821 0.2278 0.7487
As ×16 at 0.4503 0.1467 0.6437
H ×16 at 0.0984 0.2180 0.5495
H ×16 at 0.0745 0.1932 0.6185
H ×16 at 0.1185 0.1954 0.4473
H ×16 at 0.3502 0.2222 0.0345
H ×16 at 0.3965 0.2069 0.1678
H ×16 at 0.4366 0.2315 0.1225
H ×16 at 0.1039 0.1600 0.4016
H ×16 at 0.0590 0.1548 0.5684
H ×16 at 0.0697 0.1348 0.4406
H ×16 at 0.3938 0.1258 0.9762
H ×16 at 0.3728 0.1472 0.0888
H ×16 at 0.3191 0.1438 0.9283
H ×16 at 0.1865 0.2176 0.2985
H ×16 at 0.2292 0.2130 0.1290
H ×16 at 0.1855 0.2375 0.1688
H ×16 at 0.0727 0.2351 0.9119
H ×16 at 0.1198 0.2115 0.8628
H ×16 at 0.0143 0.2127 0.8805
H ×16 at 0.1498 0.1323 0.0271
H ×16 at 0.2079 0.1548 0.0620
H ×16 at 0.1589 0.1417 0.2029
H ×16 at 0.0053 0.1773 0.8335
H ×16 at 0.1085 0.1716 0.8123
H ×16 at 0.0375 0.1511 0.8155
H ×16 at 0.4068 0.2379 0.4093
H ×16 at 0.3051 0.2303 0.4031
H ×16 at 0.3354 0.2508 0.5166
H ×16 at 0.2752 0.2330 0.7928
H ×16 at 0.2254 0.2145 0.6849
H ×16 at 0.2855 0.2062 0.8294
H ×16 at 0.3028 0.1461 0.3645
H ×16 at 0.2815 0.1725 0.3274
H ×16 at 0.3795 0.1628 0.3016
H ×16 at 0.2693 0.1703 0.7794
H ×16 at 0.2106 0.1753 0.6259
H ×16 at 0.2403 0.1496 0.6654
C ×16 at 0.0764 0.2025 0.5214
C ×16 at 0.4078 0.2176 0.0793
C ×16 at 0.0564 0.1513 0.4545
C ×16 at 0.3779 0.1423 0.9778
C ×16 at 0.1800 0.2207 0.1848
C ×16 at 0.0708 0.2182 0.9253
C ×16 at 0.1533 0.1464 0.0916
C ×16 at 0.0526 0.1663 0.8611
C ×16 at 0.3530 0.2356 0.4735
C ×16 at 0.2806 0.2177 0.7441
C ×16 at 0.3268 0.1619 0.3700
C ×16 at 0.2595 0.1659 0.6685
O ×16 at 0.4356 0.1824 0.9044
O ×16 at 0.0820 0.1857 0.1354
O ×16 at 0.3791 0.1937 0.5531
Volume 628.8 Å³ per formula unit, formation energy -581 kcal/mol

ZnSi4C12As2H36
Space group P-1 (No. 2), 110 atoms in the conventional cell
Cell: a = 9.565 Å, b = 10.720 Å, c = 12.152 Å, α = 92.53 °, β = 106.04 °, γ = 104.53 °
Zn ×2 at 0.9847 0.1201 0.4080; neighbours 3 As at 2.38–2.51 Å
Si ×2 at 0.1454 0.8296 0.3443; neighbours 3 C at 1.87 Å, 1 As at 2.35 Å
Si ×2 at 0.7318 0.1784 0.1577; neighbours 3 C at 1.87 Å, 1 As at 2.34 Å
Si ×2 at 0.7246 0.7010 0.2891; neighbours 3 C at 1.86 Å, 1 As at 2.35 Å
Si ×2 at 0.8516 0.6901 0.7834; neighbours 3 C at 1.87 Å, 1 As at 2.34 Å
As ×2 at 0.9524 0.2956 0.2995; neighbours 2 Si at 2.34 Å, 1 Zn at 2.38 Å
As ×2 at 0.9341 0.8773 0.3805; neighbours 2 Si at 2.35 Å, 2 Zn at 2.47–2.51 Å
H ×2 at 0.3459 0.4535 0.3840; neighbours 1 C at 1.09 Å
H ×2 at 0.8466 0.5303 0.3629; neighbours 1 C at 1.09 Å
H ×2 at 0.5584 0.7731 0.3886; neighbours 1 C at 1.09 Å
H ×2 at 0.6471 0.3707 0.0925; neighbours 1 C at 1.09 Å
H ×2 at 0.1592 0.5344 0.1698; neighbours 1 C at 1.09 Å
H ×2 at 0.0369 0.7043 0.1490; neighbours 1 C at 1.09 Å
H ×2 at 0.1027 0.5968 0.3765; neighbours 1 C at 1.09 Å
H ×2 at 0.6669 0.7111 0.5984; neighbours 1 C at 1.09 Å
H ×2 at 0.4625 0.1695 0.7478; neighbours 1 C at 1.09 Å
H ×2 at 0.2462 0.4570 0.0867; neighbours 1 C at 1.09 Å
H ×2 at 0.5752 0.6366 0.6956; neighbours 1 C at 1.09 Å
H ×2 at 0.2009 0.6985 0.5071; neighbours 1 C at 1.09 Å
H ×2 at 0.2060 0.3876 0.8740; neighbours 1 C at 1.09 Å
H ×2 at 0.2002 0.0287 0.8634; neighbours 1 C at 1.09 Å
H ×2 at 0.5972 0.5921 0.0916; neighbours 1 C at 1.09 Å
H ×2 at 0.2808 0.2552 0.9122; neighbours 1 C at 1.09 Å
H ×2 at 0.0749 0.8724 0.1392; neighbours 1 C at 1.09 Å
H ×2 at 0.7032 0.3228 0.5949; neighbours 1 C at 1.09 Å
H ×2 at 0.0470 0.4200 0.0491; neighbours 1 C at 1.09 Å
H ×2 at 0.5481 0.3337 0.7388; neighbours 1 C at 1.09 Å
H ×2 at 0.1998 0.9477 0.9869; neighbours 1 C at 1.09 Å
H ×2 at 0.7591 0.5808 0.4601; neighbours 1 C at 1.09 Å
H ×2 at 0.4101 0.9645 0.3972; neighbours 1 C at 1.09 Å
H ×2 at 0.4767 0.0785 0.1796; neighbours 1 C at 1.09 Å
H ×2 at 0.7144 0.9367 0.6350; neighbours 1 C at 1.09 Å
H ×2 at 0.9496 0.8674 0.9473; neighbours 1 C at 1.09 Å
H ×2 at 0.4385 0.7641 0.0154; neighbours 1 C at 1.09 Å
H ×2 at 0.3219 0.0015 0.4995; neighbours 1 C at 1.09 Å
H ×2 at 0.5786 0.2121 0.2867; neighbours 1 C at 1.09 Å
H ×2 at 0.3782 0.9380 0.7002; neighbours 1 C at 1.09 Å
H ×2 at 0.6269 0.9684 0.0332; neighbours 1 C at 1.09 Å
H ×2 at 0.2486 0.6751 0.9937; neighbours 1 C at 1.09 Å
H ×2 at 0.6488 0.4761 0.3326; neighbours 1 C at 1.09 Å
H ×2 at 0.8606 0.9223 0.8188; neighbours 1 C at 1.09 Å
H ×2 at 0.2249 0.7983 0.1712; neighbours 1 C at 1.09 Å
H ×2 at 0.7502 0.8243 0.8943; neighbours 1 C at 1.09 Å
C ×2 at 0.8539 0.8403 0.8690; neighbours 3 H at 1.09 Å, 1 Si at 1.87 Å
C ×2 at 0.1171 0.7984 0.1858; neighbours 3 H at 1.09 Å, 1 Si at 1.87 Å
C ×2 at 0.3293 0.3584 0.3385; neighbours 3 H at 1.09 Å, 1 Si at 1.88 Å
C ×2 at 0.5886 0.1283 0.2381; neighbours 3 H at 1.09 Å, 1 Si at 1.88 Å
C ×2 at 0.3052 0.9789 0.4075; neighbours 3 H at 1.09 Å, 1 Si at 1.87 Å
C ×2 at 0.1503 0.4429 0.1217; neighbours 3 H at 1.09 Å, 1 Si at 1.87 Å
C ×2 at 0.7473 0.5594 0.3689; neighbours 3 H at 1.09 Å, 1 Si at 1.86 Å
C ×2 at 0.1897 0.6874 0.4151; neighbours 3 H at 1.09 Å, 1 Si at 1.87 Å
C ×2 at 0.2918 0.3403 0.8659; neighbours 3 H at 1.09 Å, 1 Si at 1.87 Å
C ×2 at 0.2586 0.9713 0.9222; neighbours 3 H at 1.09 Å, 1 Si at 1.87 Å
C ×2 at 0.4477 0.2522 0.7009; neighbours 3 H at 1.09 Å, 1 Si at 1.87 Å
C ×2 at 0.3331 0.7124 0.9498; neighbours 3 H at 1.09 Å, 1 Si at 1.87 Å
Volume 575.4 Å³ per formula unit, formation energy -266 kcal/mol

# Relaxed crystal structures (±3 kJ/mol per atom)

### Ca2MgAs2O10
Space group P2_1/c (No. 14), 30 atoms in the conventional cell
Cell: a = 6.188 Å, b = 12.118 Å, c = 5.438 Å, β = 111.66 °
Ca ×4 at 0.5611 0.1242 0.7825; neighbours 8 O at 2.29–2.67 Å
Mg ×2 at 0.0000 0.0000 0.5000; neighbours 6 O at 2.03–2.16 Å
As ×4 at 0.2134 0.3795 0.5796; neighbours 4 O at 1.66–1.70 Å
O ×4 at 0.9469 0.1770 0.9631; neighbours 1 As at 1.68 Å, 1 Ca at 2.31 Å
O ×4 at 0.4235 0.2916 0.5913; neighbours 1 As at 1.66 Å, 2 Ca at 2.29–2.38 Å
O ×4 at 0.1731 0.6517 0.9751; neighbours 1 Mg at 2.16 Å, 1 Ca at 2.55 Å
O ×4 at 0.2645 0.4464 0.8698; neighbours 1 As at 1.70 Å, 1 Mg at 2.11 Å, 2 Ca at 2.47–2.67 Å
O ×4 at 0.2402 0.0216 0.8699; neighbours 1 As at 1.70 Å, 1 Mg at 2.03 Å, 2 Ca at 2.53 Å
Volume 189.5 Å³ per formula unit, formation energy -2699 kJ/mol

### Ca19MgAs14O56
Space group P1 (No. 1), 90 atoms in the conventional cell
Cell: a = 10.695 Å, b = 10.718 Å, c = 13.926 Å, α = 67.71 °, β = 67.74 °, γ = 60.07 °
Ca: neighbours 6 to 8 O at 2.24–3.01 Å
Mg: neighbours 6 O at 2.05–2.10 Å
As: neighbours 4 O at 1.66–1.77 Å
O: neighbours 1 As at 1.66–1.77 Å, 1 to 3 Ca at 2.24–3.01 Å, 0 to 1 Mg at 2.05–2.10 Å
Volume 1243.7 Å³ per formula unit, formation energy -22051 kJ/mol

### Ca3Mg2As3O12
Space group Ia-3d (No. 230), 160 atoms in the conventional cell
Cell: a = 12.406 Å
Ca ×24 at 0.1250 0.0000 0.2500; neighbours 8 O at 2.40–2.53 Å
Mg ×16 at 0.5000 0.5000 0.5000; neighbours 6 O at 2.09 Å
As ×24 at 0.8750 0.5000 0.7500; neighbours 4 O at 1.72 Å
O ×96 at 0.0938 0.1983 0.2866; neighbours 1 As at 1.72 Å, 1 Mg at 2.09 Å, 2 Ca at 2.40–2.53 Å
Volume 238.7 Å³ per formula unit, formation energy -4832 kJ/mol

# Isostructural CaJHAsO5, J = Co, Ni, Cu and Zn, P2_12_12_1 (No. 19) (±5 kJ/mol per atom)

compound   a (Å)  b (Å)  c (Å)  J–O distance (Å)  formation energy (kJ/mol)
CaCoHAsO5  5.902  7.458  8.957  1.95              -1736
CaNiHAsO5  5.888  7.394  8.885  1.95              -1736
CaCuHAsO5  5.804  7.335  9.235  1.89              -1637
CaZnHAsO5  5.907  7.464  8.999  1.94              -1833

# Ca3AsP polymorphs (±3 kJ/mol)

a) Pm-3m, 149.1 Å³ per formula unit, energy above the lowest 105.3 kJ/mol
   Ca: 2 P at 2.65 Å, 8 Ca at 3.75 Å
   P: 6 Ca at 2.65 Å

b) Imm2, 161.7 Å³ per formula unit, energy above the lowest 0.0 kJ/mol
   Ca: 2 P at 2.88 Å, 2 As at 2.91 Å, 7 Ca at 3.64–4.32 Å
   Ca: 2 P at 2.85 Å, 2 As at 2.91 Å, 7 Ca at 3.64–4.32 Å
   Ca: 2 P at 2.92 Å, 2 As at 2.96 Å, 4 Ca at 3.83–4.32 Å
   As: 6 Ca at 2.91–2.96 Å
   P: 6 Ca at 2.85–2.92 Å